# SnG in Fm-3m (No. 225): G = P, As and Sb (computed, ±5 kJ/mol per atom)

| compound | a (Å) | volume per formula unit (Å³) | G–Sn distance (Å) | energy of formation (kJ/mol) |
| --- | --- | --- | --- | --- |
| SnP | 5.505 | 41.7 | 2.75 | −6 |
| SnAs | 5.697 | 46.2 | 2.85 | −16 |
| SnSb | 6.059 | 55.6 | 3.03 | −4 |

---

# ESn3 in Pm-3m (No. 221): E = Th, U, Np and Pu (±0.07 eV/atom)

| compound | a (Å) | formation energy (eV/atom) |
| --- | --- | --- |
| ThSn3 | 4.694 | -0.525 |
| USn3 | 4.599 | -0.336 |
| NpSn3 | 4.609 | -0.391 |
| PuSn3 | 4.605 | -0.518 |

---

# AXSn, space group Pnma: formation energy in eV/atom (±0.05 eV/atom)

| A \ X | Ni | Pd | Pt |
| --- | --- | --- | --- |
| La |  | -1.020 | -1.121 |
| Ce |  | -1.039 | -1.151 |
| Pr | -0.764 | -1.052 | -1.160 |
| Nd | -0.768 | -1.051 | -1.166 |
| Sm | -0.775 | -1.053 | -1.172 |
| Tb | -0.784 | -1.052 | -1.172 |
| Dy | -0.791 | -1.056 |  |
| Ho | -0.793 | -1.057 |  |
| Er | -0.791 | -1.052 |  |

---

# G3Sn5 in Cmcm (No. 63): G = La, Ce, Pr and Eu (±5 kJ/mol per atom)

compound: La3Sn5, Ce3Sn5, Pr3Sn5, Eu3Sn5
a (Å): 10.327, 10.200, 10.139, 10.349
b (Å): 8.246, 8.156, 8.115, 8.389
c (Å): 10.606, 10.472, 10.437, 10.547
formation energy from the elements (kJ/mol): −656, −628, −643, −546

---

# Crystal structures of Na3AlSnSiP2O12 (±13 kJ/mol)

1) Cc, 234.9 Å³ per formula unit, relative energy 3.0 kJ/mol; a = 15.074 Å, b = 8.678 Å, c = 21.543 Å, β = 90.2 °
   Na: 6 to 8 O at 2.26–3.01 Å
   Al: 6 O at 1.84–2.09 Å
   Si: 4 O at 1.60–1.66 Å
   Sn: 6 O at 1.94–2.11 Å
   P: 4 O at 1.51–1.56 Å
   O: 0 to 1 P at 1.51–1.56 Å, 0 to 1 Al at 1.84–2.09 Å, 0 to 3 Na at 2.26–3.01 Å, 0 to 1 Si at 1.60–1.66 Å, 0 to 1 Sn at 1.94–2.11 Å

2) Cc, 240.5 Å³ per formula unit, relative energy 0.0 kJ/mol; a = 15.219 Å, b = 8.646 Å, c = 9.076 Å, β = 126.3 °
   Na: 6 to 8 O at 2.29–2.92 Å
   Al: 5 O at 1.74–1.97 Å
   Si: 4 O at 1.60–1.63 Å
   Sn: 6 O at 1.95–2.10 Å
   P: 4 O at 1.51–1.56 Å
   O: 0 to 1 Si at 1.60–1.63 Å, 0 to 1 Al at 1.74–1.97 Å, 1 to 3 Na at 2.29–2.92 Å, 0 to 1 P at 1.51–1.56 Å, 0 to 1 Sn at 1.95–2.10 Å

---

# Crystal structures of AlSnO3 (±7 meV/atom)

1) P2_1, 62.8 Å³ per formula unit, energy above the lowest 0 meV/atom
   Al: 4 to 5 O at 1.72–2.01 Å
   Sn: 4 to 6 O at 1.92–2.48 Å
   O: 1 to 2 Al at 1.72–2.01 Å, 1 to 2 Sn at 1.92–2.48 Å

2) P6_3/mmc, 59.9 Å³ per formula unit, energy above the lowest 577 meV/atom
   Al: 6 O at 2.12 Å
   Sn: 5 O at 1.94–2.21 Å
   O: 0 to 3 Al at 2.12 Å, 1 to 3 Sn at 1.94–2.21 Å

3) P1, 61.0 Å³ per formula unit, energy above the lowest 27 meV/atom
   Al: 4 to 6 O at 1.73–2.07 Å
   Sn: 4 to 5 O at 1.96–2.55 Å, 0 to 1 Sn at 2.76 Å
   O: 0 to 3 Al at 1.73–2.07 Å, 0 to 3 Sn at 1.96–2.55 Å

4) R3m, 67.1 Å³ per formula unit, energy above the lowest 708 meV/atom
   Al: 3 O at 1.84 Å
   Sn: 6 O at 1.98–2.17 Å
   O: 1 Al at 1.84 Å, 2 Sn at 1.98–2.17 Å

---

# Relaxed crystal structure (±0.05 eV/atom)

### Ba5Al5Sn
Space group P-6m2 (No. 187), 11 atoms in the conventional cell
Cell: a = 6.024 Å, c = 11.061 Å
Ba ×2 at 0.0000 0.0000 0.3006; neighbours 6 Al at 3.70–3.73 Å, 7 Ba at 3.76–4.41 Å, 3 Sn at 4.12 Å
Ba ×2 at 0.3333 0.6667 0.1725; neighbours 9 Al at 3.48–3.57 Å, 1 Sn at 3.62 Å, 7 Ba at 3.76–5.02 Å
Ba ×1 at 0.6667 0.3333 0.5000; neighbours 3 Sn at 3.48 Å, 2 Al at 3.57 Å, 12 Ba at 4.12–5.02 Å
Al ×3 at 0.3095 0.1548 0.0000; neighbours 4 Al at 2.71–2.80 Å, 6 Ba at 3.57–3.70 Å
Al ×2 at 0.6667 0.3333 0.1776; neighbours 3 Al at 2.71 Å, 7 Ba at 3.48–3.73 Å
Sn ×1 at 0.3333 0.6667 0.5000; neighbours 11 Ba at 3.48–4.12 Å
Volume 347.6 Å³ per formula unit, formation energy -0.445 eV/atom

---

# Relaxed crystal structure (±0.7 kcal/mol per atom)

NaAlSnSiS2O12
Space group Cc (No. 9), 216 atoms in the conventional cell
Cell: a = 14.399 Å, b = 8.344 Å, c = 22.413 Å, β = 90.07 °
Na ×4 at 0.0579 0.0405 0.4952; neighbours 6 O at 2.23–2.97 Å
Na ×4 at 0.6531 0.0508 0.1636; neighbours 6 O at 2.21–2.91 Å
Na ×4 at 0.3861 0.0017 0.8288; neighbours 6 O at 2.31–3.03 Å
Al ×4 at 0.4952 0.4852 0.3542; neighbours 6 O at 1.75–2.12 Å
Al ×4 at 0.6602 0.0376 0.0220; neighbours 6 O at 1.75–2.06 Å
Al ×4 at 0.3353 0.9826 0.6816; neighbours 6 O at 1.75–2.13 Å
Si ×4 at 0.4946 0.7859 0.7488; neighbours 4 O at 1.60–1.64 Å
Si ×4 at 0.5184 0.8279 0.4170; neighbours 4 O at 1.59–1.64 Å
Si ×4 at 0.1952 0.8685 0.0847; neighbours 4 O at 1.58–1.65 Å
Sn ×4 at 0.5051 0.4900 0.6494; neighbours 6 O at 1.91–2.08 Å
Sn ×4 at 0.6534 0.9911 0.3141; neighbours 6 O at 1.92–2.12 Å
Sn ×4 at 0.3283 0.0136 0.9780; neighbours 6 O at 1.90–2.10 Å
S ×4 at 0.3583 0.3523 0.7524; neighbours 4 O at 1.45–1.48 Å
S ×4 at 0.1473 0.8654 0.7520; neighbours 4 O at 1.44–1.49 Å
S ×4 at 0.6579 0.2704 0.4194; neighbours 4 O at 1.45–1.48 Å
S ×4 at 0.8085 0.8518 0.4196; neighbours 4 O at 1.45–1.49 Å
S ×4 at 0.3267 0.3126 0.0847; neighbours 4 O at 1.45–1.48 Å
S ×4 at 0.4789 0.8791 0.0853; neighbours 4 O at 1.46 Å
O ×4 at 0.5311 0.6826 0.6924; neighbours 1 Si at 1.62 Å, 1 Sn at 1.91 Å, 1 Na at 2.91 Å
O ×4 at 0.8876 0.9481 0.6999; neighbours 1 S at 1.48 Å, 1 Sn at 2.07 Å
O ×4 at 0.5736 0.3346 0.7065; neighbours 1 S at 1.49 Å, 1 Sn at 2.07 Å
O ×4 at 0.4849 0.3144 0.3093; neighbours 1 Si at 1.60 Å, 1 Al at 1.75 Å, 1 Na at 3.03 Å
O ×4 at 0.1086 0.0645 0.3054; neighbours 1 S at 1.44 Å, 1 Al at 2.08 Å
O ×4 at 0.4172 0.6197 0.3043; neighbours 1 S at 1.46 Å, 1 Al at 1.94 Å
O ×4 at 0.6828 0.1875 0.3632; neighbours 1 S at 1.48 Å, 1 Sn at 2.02 Å
O ×4 at 0.5438 0.9261 0.3565; neighbours 1 Si at 1.63 Å, 1 Sn at 1.92 Å, 1 Na at 2.43 Å
O ×4 at 0.7373 0.8647 0.3727; neighbours 1 S at 1.47 Å, 1 Sn at 2.07 Å
O ×4 at 0.6693 0.8321 0.9711; neighbours 1 S at 1.45 Å, 1 Al at 2.06 Å
O ×4 at 0.7716 0.1039 0.9777; neighbours 1 S at 1.45 Å, 1 Al at 1.97 Å
O ×4 at 0.5777 0.1226 0.9740; neighbours 1 Si at 1.59 Å, 1 Al at 1.75 Å, 1 Na at 2.86 Å
O ×4 at 0.3376 0.2130 0.0313; neighbours 1 S at 1.46 Å, 1 Sn at 2.05 Å
O ×4 at 0.2242 0.9232 0.0175; neighbours 1 Si at 1.63 Å, 1 Sn at 1.90 Å, 1 Na at 2.46 Å
O ×4 at 0.4275 0.9009 0.0291; neighbours 1 S at 1.47 Å, 1 Sn at 2.06 Å
O ×4 at 0.3097 0.7816 0.6381; neighbours 1 S at 1.45 Å, 1 Al at 1.97 Å
O ×4 at 0.4495 0.0116 0.6326; neighbours 1 S at 1.46 Å, 1 Al at 1.99 Å
O ×4 at 0.2755 0.1073 0.6322; neighbours 1 Si at 1.58 Å, 1 Al at 1.75 Å
O ×4 at 0.4158 0.5987 0.5886; neighbours 1 S at 1.48 Å, 1 Sn at 2.08 Å, 1 Na at 2.97 Å
O ×4 at 0.4622 0.2880 0.6030; neighbours 1 S at 1.47 Å, 1 Sn at 2.07 Å
O ×4 at 0.1057 0.0109 0.5932; neighbours 1 Si at 1.65 Å, 1 Sn at 1.93 Å, 1 Na at 2.31 Å
O ×4 at 0.5637 0.3344 0.4163; neighbours 1 S at 1.46 Å, 1 Al at 2.12 Å, 1 Na at 2.47 Å
O ×4 at 0.5254 0.6392 0.4051; neighbours 1 Si at 1.60 Å, 1 Al at 1.77 Å, 1 Na at 2.23 Å
O ×4 at 0.8881 0.9514 0.4058; neighbours 1 S at 1.45 Å, 1 Al at 1.95 Å
O ×4 at 0.5782 0.0802 0.2512; neighbours 1 Si at 1.64 Å, 1 Sn at 1.93 Å, 1 Na at 2.25 Å
O ×4 at 0.6880 0.7956 0.2630; neighbours 1 S at 1.49 Å, 1 Sn at 2.05 Å
O ×4 at 0.7627 0.0923 0.2634; neighbours 1 S at 1.47 Å, 1 Sn at 2.12 Å, 1 Na at 2.76 Å
O ×4 at 0.7508 0.9248 0.0764; neighbours 1 S at 1.45 Å, 1 Al at 2.02 Å, 1 Na at 2.63 Å
O ×4 at 0.6624 0.1861 0.0788; neighbours 1 Si at 1.60 Å, 1 Al at 1.78 Å, 1 Na at 2.21 Å
O ×4 at 0.5776 0.9045 0.0736; neighbours 1 S at 1.46 Å, 1 Al at 2.00 Å, 1 Na at 2.59 Å
O ×4 at 0.2237 0.0946 0.9207; neighbours 1 S at 1.47 Å, 1 Sn at 2.09 Å
O ×4 at 0.3382 0.8186 0.9190; neighbours 1 S at 1.49 Å, 1 Sn at 2.10 Å, 1 Na at 2.63 Å
O ×4 at 0.4093 0.1198 0.9233; neighbours 1 Si at 1.64 Å, 1 Sn at 1.91 Å, 1 Na at 2.36 Å
O ×4 at 0.3984 0.8786 0.7367; neighbours 1 Si at 1.61 Å, 1 Al at 1.76 Å, 1 Na at 2.31 Å
O ×4 at 0.3601 0.1821 0.7391; neighbours 1 S at 1.45 Å, 1 Al at 2.13 Å, 1 Na at 2.54 Å
O ×4 at 0.2203 0.9661 0.7282; neighbours 1 S at 1.45 Å, 1 Al at 1.96 Å
Volume 224.4 Å³ per formula unit, formation energy -907 kcal/mol

---

# Relaxed crystal structure (±0.03 eV per atom)

BaFe4Sn2O11
Space group Cmcm (No. 63), 72 atoms in the conventional cell
Cell: a = 6.017 Å, b = 10.272 Å, c = 13.497 Å
Ba ×4 at 0.5000 0.8367 0.2500; neighbours 12 O at 2.81–3.01 Å
Fe ×4 at 0.5000 0.0000 0.5000; neighbours 6 O at 2.01–2.05 Å
Fe ×4 at 0.5000 0.8351 0.7500; neighbours 5 O at 1.88–2.24 Å
Fe ×8 at 0.5000 0.4970 0.3510; neighbours 6 O at 1.99–2.09 Å
Sn ×8 at 0.2500 0.7500 0.5000; neighbours 6 O at 2.03–2.08 Å
O ×4 at 0.5000 0.6520 0.7500; neighbours 3 Fe at 1.88–2.05 Å, 2 Ba at 3.01 Å
O ×16 at 0.7397 0.0837 0.5813; neighbours 2 Fe at 1.99 Å, 1 Sn at 2.03 Å, 1 Ba at 2.82 Å
O ×8 at 0.5000 0.8342 0.9157; neighbours 2 Fe at 2.05–2.24 Å, 2 Sn at 2.08 Å
O ×8 at 0.5000 0.6732 0.0833; neighbours 1 Fe at 2.02 Å, 2 Sn at 2.04 Å, 1 Ba at 2.81 Å
O ×8 at 0.7729 0.0761 0.2500; neighbours 3 Fe at 1.88–2.09 Å, 2 Ba at 2.96–3.01 Å
Volume 208.6 Å³ per formula unit, formation energy −35.57 eV per formula unit

---

# Crystal structures of BaMg14SnO16 (±7 meV/atom)

1) P1, 374.0 Å³ per formula unit, relative energy 0 meV/atom; a = 4.121 Å, b = 8.202 Å, c = 11.074 Å, α = 90.3 °, β = 92.0 °, γ = 90.0 °
   Ba: 5 O at 2.46–2.91 Å
   Mg: 5 to 6 O at 1.99–2.45 Å
   Sn: 4 O at 2.13–2.27 Å
   O: 3 to 6 Mg at 1.99–2.45 Å, 0 to 2 Ba at 2.46–2.91 Å, 0 to 2 Sn at 2.13–2.27 Å

2) Pm, 374.1 Å³ per formula unit, relative energy 54 meV/atom; a = 9.081 Å, b = 4.102 Å, c = 10.045 Å, β = 91.1 °
   Ba: 8 O at 2.47–3.63 Å
   Mg: 5 to 6 O at 1.94–2.27 Å
   Sn: 4 O at 2.15–2.23 Å
   O: 2 to 6 Mg at 1.94–2.27 Å, 0 to 2 Sn at 2.15–2.23 Å, 0 to 2 Ba at 2.47–3.63 Å